Polymorphs of Mg14VSb (computed, from a machine-learned potential, ±2 kcal/mol)

a) Amm2, 350.4 Å³ per formula unit, relative energy 0.7 kcal/mol; a = 10.297 Å, b = 6.219 Å, c = 10.945 Å
   Mg: 8 to 12 Mg at 3.05–3.20 Å, 0 to 2 Sb at 3.11–3.19 Å, 0 to 2 V at 3.08–3.17 Å
   V: 10 Mg at 3.08–3.17 Å, 2 Sb at 3.11 Å
   Sb: 10 Mg at 3.11–3.19 Å, 2 V at 3.11 Å
b) P-6m2, 350.5 Å³ per formula unit, relative energy 0.0 kcal/mol; a = 6.314 Å, c = 10.152 Å
   Mg: 10 to 12 Mg at 3.08–3.21 Å, 0 to 2 V at 3.06–3.16 Å, 0 to 2 Sb at 3.16 Å
   V: 12 Mg at 3.06–3.16 Å
   Sb: 12 Mg at 3.16 Å


Polymorphs of Mg14VSiO16 (±20 kJ/mol)

1) Cm, 302.2 Å³ per formula unit, energy above the lowest 0.0 kJ/mol; a = 11.910 Å, b = 11.878 Å, c = 4.273 Å, β = 90.0 °
   Mg: 6 O at 1.97–2.20 Å
   V: 6 O at 2.12 Å
   Si: 3 O at 1.64–1.92 Å
   O: 4 to 6 Mg at 1.97–2.20 Å, 0 to 2 V at 2.12 Å, 0 to 1 Si at 1.64–1.92 Å

2) P1, 302.2 Å³ per formula unit, energy above the lowest 0.7 kJ/mol; a = 4.272 Å, b = 8.408 Å, c = 8.414 Å, α = 89.9 °, β = 89.9 °, γ = 90.0 °
   Mg: 6 O at 1.96–2.21 Å
   V: 6 O at 2.02–2.15 Å
   Si: 3 O at 1.64–1.93 Å
   O: 4 to 6 Mg at 1.96–2.21 Å, 0 to 2 V at 2.02–2.15 Å, 0 to 1 Si at 1.64–1.93 Å


Polymorphs of Mg14VSn (±10 kJ/mol)

1) P-6m2, 349.7 Å³ per formula unit, energy above the lowest 6.2 kJ/mol
   Mg: 10 to 12 Mg at 3.09–3.21 Å, 0 to 2 V at 3.06–3.15 Å, 0 to 2 Sn at 3.15 Å
   V: 12 Mg at 3.06–3.15 Å
   Sn: 12 Mg at 3.15 Å

2) Amm2, 349.0 Å³ per formula unit, energy above the lowest 0.0 kJ/mol
   Mg: 8 to 12 Mg at 3.05–3.21 Å, 0 to 2 Sn at 3.10–3.18 Å, 0 to 2 V at 3.06–3.17 Å
   V: 10 Mg at 3.06–3.17 Å, 2 Sn at 3.11 Å
   Sn: 10 Mg at 3.10–3.18 Å, 2 V at 3.11 Å


Polymorphs of Mg14VW (±7 meV/atom)

A) Amm2, 332.2 Å³ per formula unit, energy above the lowest 0 meV/atom; a = 10.018 Å, b = 6.070 Å, c = 10.926 Å
   Mg: 8 to 12 Mg at 2.97–3.23 Å, 0 to 2 W at 2.93–3.17 Å, 0 to 2 V at 2.96–3.15 Å
   V: 10 Mg at 2.96–3.15 Å, 2 W at 3.04 Å
   W: 10 Mg at 2.93–3.17 Å, 2 V at 3.04 Å

B) P-6m2, 333.3 Å³ per formula unit, energy above the lowest 26 meV/atom; a = 6.221 Å, c = 9.944 Å
   Mg: 10 to 12 Mg at 2.95–3.27 Å, 0 to 2 V at 3.06–3.11 Å, 0 to 2 W at 2.97–3.11 Å
   V: 12 Mg at 3.06–3.11 Å
   W: 12 Mg at 2.97–3.11 Å


Polymorphs of Mg14WB (±10 kJ/mol)

1) P-6m2, 318.6 Å³ per formula unit, energy above the lowest 213.7 kJ/mol
   Mg: 10 to 12 Mg at 2.88–3.27 Å, 0 to 2 W at 3.00–3.08 Å
   W: 12 Mg at 3.00–3.08 Å
2) P1, 338.7 Å³ per formula unit, energy above the lowest 0.0 kJ/mol
   Mg: 8 to 12 Mg at 2.81–3.51 Å, 0 to 1 B at 2.41–2.57 Å, 0 to 2 W at 2.85–3.34 Å
   B: 1 W at 2.04 Å, 6 Mg at 2.41–2.57 Å
   W: 1 B at 2.04 Å, 11 Mg at 2.85–3.34 Å


Polymorphs of Mg14WC (±2 kcal/mol)

1) Pm, 338.6 Å³ per formula unit, relative energy 0.0 kcal/mol
   Mg: 9 to 11 Mg at 2.91–3.47 Å, 0 to 1 C at 2.18–2.25 Å, 0 to 2 W at 2.87–3.22 Å
   W: 1 C at 1.89 Å, 12 Mg at 2.87–3.22 Å
   C: 1 W at 1.89 Å, 4 Mg at 2.18–2.25 Å
2) P1, 337.2 Å³ per formula unit, relative energy 15.4 kcal/mol
   Mg: 9 to 11 Mg at 2.90–3.52 Å, 0 to 2 W at 2.87–3.16 Å, 0 to 1 C at 2.16–2.20 Å
   W: 12 Mg at 2.87–3.16 Å
   C: 6 Mg at 2.16–2.20 Å